Relaxed crystal structures (calculated, ±3 kJ/mol per atom)

K4Na4Nb3W5O24
Space group Pmm2 (No. 25), 40 atoms in the conventional cell
Cell: a = 7.827 Å, b = 7.831 Å, c = 7.823 Å
K ×4 at 0.2499 0.2495 0.2500; neighbours 12 O at 2.76–2.80 Å
Na ×4 at 0.2512 0.2535 0.7489; neighbours 12 O at 2.71–2.79 Å
Nb ×1 at 0.0000 0.5000 0.5025; neighbours 6 O at 1.95–2.01 Å
Nb ×1 at 0.5000 0.5000 0.9980; neighbours 6 O at 1.93–1.99 Å
Nb ×1 at 0.5000 0.5000 0.5017; neighbours 6 O at 1.95–2.00 Å
W ×1 at 0.0000 0.0000 0.9976; neighbours 6 O at 1.93–1.97 Å
W ×1 at 0.0000 0.0000 0.5027; neighbours 6 O at 1.92–1.98 Å
W ×1 at 0.0000 0.5000 0.9982; neighbours 6 O at 1.91–1.96 Å
W ×1 at 0.5000 0.0000 0.9975; neighbours 6 O at 1.92–1.97 Å
W ×1 at 0.5000 0.0000 0.5025; neighbours 6 O at 1.92–1.98 Å
O ×2 at 0.2498 0.0000 0.9957; neighbours 2 W at 1.96 Å, 2 Na at 2.77 Å, 2 K at 2.79 Å
O ×2 at 0.2498 0.0000 0.5044; neighbours 2 W at 1.95 Å, 2 Na at 2.76 Å, 2 K at 2.79 Å
O ×2 at 0.2457 0.5000 0.9954; neighbours 1 W at 1.92 Å, 1 Nb at 1.99 Å, 2 Na at 2.73 Å, 2 K at 2.80 Å
O ×2 at 0.2494 0.5000 0.5058; neighbours 2 Nb at 1.95 Å, 2 Na at 2.71 Å, 2 K at 2.80 Å
O ×2 at 0.0000 0.2496 0.9959; neighbours 2 W at 1.95 Å, 2 Na at 2.76 Å, 2 K at 2.79 Å
O ×2 at 0.0000 0.2455 0.5048; neighbours 1 W at 1.92 Å, 1 Nb at 1.99 Å, 2 Na at 2.74 Å, 2 K at 2.79 Å
O ×2 at 0.5000 0.2455 0.9953; neighbours 1 W at 1.92 Å, 1 Nb at 1.99 Å, 2 Na at 2.74 Å, 2 K at 2.79 Å
O ×2 at 0.5000 0.2450 0.5046; neighbours 1 W at 1.92 Å, 1 Nb at 2.00 Å, 2 Na at 2.73 Å, 2 K at 2.79 Å
O ×1 at 0.0000 0.0000 0.2499; neighbours 2 W at 1.97 Å, 4 K at 2.76 Å
O ×1 at 0.0000 0.0000 0.7504; neighbours 2 W at 1.93 Å, 4 Na at 2.79 Å
O ×1 at 0.0000 0.5000 0.2454; neighbours 1 W at 1.93 Å, 1 Nb at 2.01 Å, 4 K at 2.77 Å
O ×1 at 0.0000 0.5000 0.7541; neighbours 1 W at 1.91 Å, 1 Nb at 1.97 Å, 4 Na at 2.76 Å
O ×1 at 0.5000 0.0000 0.2497; neighbours 2 W at 1.97 Å, 4 K at 2.77 Å
O ×1 at 0.5000 0.0000 0.7502; neighbours 2 W at 1.93 Å, 4 Na at 2.78 Å
O ×1 at 0.5000 0.5000 0.2496; neighbours 2 Nb at 1.97 Å, 4 K at 2.77 Å
O ×1 at 0.5000 0.5000 0.7507; neighbours 2 Nb at 1.93 Å, 4 Na at 2.74 Å
Volume 479.4 Å³ per formula unit, formation energy -9380 kJ/mol

---

K2Na2NbW3O10
Space group P1 (No. 1), 144 atoms in the conventional cell
Cell: a = 11.000 Å, b = 11.051 Å, c = 17.270 Å, α = 108.50 °, β = 108.43 °, γ = 90.21 °
K: neighbours 9 to 11 O at 2.55–3.52 Å
Na: neighbours 7 to 10 O at 2.30–3.04 Å
Nb: neighbours 4 to 6 O at 1.83–2.39 Å, 0 to 1 Nb at 2.87 Å
W: neighbours 3 to 6 O at 1.77–2.46 Å, 0 to 1 W at 2.62–2.64 Å
O: neighbours 0 to 2 W at 1.77–2.46 Å, 0 to 4 Na at 2.30–3.04 Å, 0 to 4 K at 2.55–3.52 Å, 0 to 3 Nb at 1.83–2.39 Å
Volume 234.5 Å³ per formula unit, formation energy -3536 kJ/mol

---

K4Na4NbW7O20
Space group P1 (No. 1), 144 atoms in the conventional cell
Cell: a = 11.000 Å, b = 11.064 Å, c = 17.177 Å, α = 108.43 °, β = 108.51 °, γ = 90.63 °
K: neighbours 9 to 10 O at 2.49–3.54 Å
Na: neighbours 7 to 10 O at 2.28–3.04 Å
Nb: neighbours 4 to 5 O at 1.78–2.43 Å, 0 to 1 Nb at 2.88 Å
W: neighbours 3 to 6 O at 1.81–2.71 Å, 0 to 1 W at 2.43–2.45 Å
O: neighbours 0 to 3 W at 1.81–2.71 Å, 0 to 4 Na at 2.28–3.04 Å, 0 to 4 K at 2.49–3.54 Å, 0 to 2 Nb at 1.78–2.43 Å
Volume 466.5 Å³ per formula unit, formation energy -6876 kJ/mol


Relaxed crystal structure (±0.7 kcal/mol per atom)

K5Na3Nb4W4O24
Space group Cm (No. 8), 80 atoms in the conventional cell
Cell: a = 11.109 Å, b = 11.108 Å, c = 7.853 Å, β = 90.00 °
K ×2; neighbours 12 O at 2.77–2.80 Å
K ×4; neighbours 12 O at 2.77–2.81 Å
K ×2; neighbours 12 O at 2.78–2.81 Å
K ×2; neighbours 12 O at 2.77–2.80 Å
Na ×2; neighbours 12 O at 2.72–2.79 Å
Na ×4; neighbours 12 O at 2.72–2.81 Å
Nb ×4; neighbours 6 O at 1.95–2.02 Å
Nb ×2; neighbours 6 O at 1.94–2.01 Å
Nb ×2; neighbours 6 O at 1.97 Å
W ×2; neighbours 6 O at 1.94–1.98 Å
W ×2; neighbours 6 O at 1.93–1.98 Å
W ×4; neighbours 6 O at 1.92–1.97 Å
O ×4; neighbours 2 W at 1.96 Å, 2 Na at 2.79 Å, 2 K at 2.79 Å
O ×4; neighbours 1 W at 1.93 Å, 1 Nb at 1.99 Å, 2 Na at 2.75 Å, 2 K at 2.79 Å
O ×4; neighbours 1 W at 1.93 Å, 1 Nb at 1.99 Å, 2 Na at 2.75 Å, 2 K at 2.80 Å
O ×4; neighbours 2 Nb at 1.95–1.97 Å, 2 Na at 2.72 Å, 2 K at 2.80 Å
O ×4; neighbours 2 W at 1.97 Å, 3 K at 2.77–2.80 Å, 1 Na at 2.78 Å
O ×4; neighbours 1 W at 1.93 Å, 1 Nb at 2.01 Å, 1 Na at 2.75 Å, 3 K at 2.77–2.80 Å
O ×4; neighbours 1 W at 1.93 Å, 1 Nb at 2.01 Å, 1 Na at 2.75 Å, 3 K at 2.77–2.80 Å
O ×4; neighbours 2 Nb at 1.96–1.98 Å, 1 Na at 2.72 Å, 3 K at 2.77–2.81 Å
O ×2; neighbours 2 W at 1.98 Å, 4 K at 2.77 Å
O ×2; neighbours 2 W at 1.94 Å, 1 K at 2.79 Å, 3 Na at 2.79 Å
O ×4; neighbours 1 W at 1.94 Å, 1 Nb at 2.02 Å, 4 K at 2.77 Å
O ×4; neighbours 1 W at 1.92 Å, 1 Nb at 1.98 Å, 3 Na at 2.76–2.78 Å, 1 K at 2.79 Å
O ×2; neighbours 2 Nb at 1.97 Å, 4 K at 2.77 Å
O ×2; neighbours 2 Nb at 1.94–1.97 Å, 3 Na at 2.73–2.75 Å, 1 K at 2.80 Å
Volume 484.6 Å³ per formula unit, formation energy −2301 kcal/mol